## EBi2ClO4 (P4/mmm), E = Sm, Gd, Tb, Ho, Tm, Yb and Lu (calculated, ±0.03 eV/atom)

SmBi2ClO4: a 3.872 Å; c 8.873 Å; E–O distance 2.40 Å; formation energy from the elements -2.155 eV/atom. GdBi2ClO4: a 3.859 Å; c 8.855 Å; E–O distance 2.39 Å; formation energy from the elements -2.165 eV/atom. TbBi2ClO4: a 3.849 Å; c 8.837 Å; E–O distance 2.37 Å; formation energy from the elements -2.180 eV/atom. HoBi2ClO4: a 3.834 Å; c 8.817 Å; E–O distance 2.35 Å; formation energy from the elements -2.197 eV/atom. TmBi2ClO4: a 3.819 Å; c 8.804 Å; E–O distance 2.34 Å; formation energy from the elements -2.199 eV/atom. YbBi2ClO4: a 3.810 Å; c 8.807 Å; E–O distance 2.33 Å; formation energy from the elements -2.113 eV/atom. LuBi2ClO4: a 3.804 Å; c 8.801 Å; E–O distance 2.33 Å; formation energy from the elements -2.189 eV/atom.

## GBi2IO4 (P4/mmm), G = La, Sm, Gd, Tb and Tm (±0.7 kcal/mol per atom)

LaBi2IO4: a 3.980 Å; c 9.590 Å; volume per formula unit 151.9 Å³; G–O distance 2.49 Å; formation energy -369 kcal/mol. SmBi2IO4: a 3.922 Å; c 9.521 Å; volume per formula unit 146.5 Å³; G–O distance 2.42 Å; formation energy -373 kcal/mol. GdBi2IO4: a 3.908 Å; c 9.512 Å; volume per formula unit 145.3 Å³; G–O distance 2.40 Å; formation energy -375 kcal/mol. TbBi2IO4: a 3.898 Å; c 9.501 Å; volume per formula unit 144.3 Å³; G–O distance 2.39 Å; formation energy -377 kcal/mol. TmBi2IO4: a 3.867 Å; c 9.486 Å; volume per formula unit 141.8 Å³; G–O distance 2.35 Å; formation energy -379 kcal/mol.

## LHoIr2 (Fm-3m), L = Pm, Sm, Gd and Lu (±5 kJ/mol per atom)

compound  a (Å)  L–Ir distance (Å)  energy of formation (kJ/mol)
PmHoIr2   6.846  2.96               -274
SmHoIr2   6.827  2.96               -280
GdHoIr2   6.809  2.95               -285
LuHoIr2   6.701  2.90               -336

## XHoTl2 (Fm-3m), X = Pr, Pm, Gd, Er, Tm and Lu

| compound | a (Å) | X–Tl distance (Å) | formation energy (kJ/mol) |
| --- | --- | --- | --- |
| PrHoTl2 | 7.591 | 3.29 | -209 |
| PmHoTl2 | 7.552 | 3.27 | -208 |
| GdHoTl2 | 7.515 | 3.25 | -198 |
| ErHoTl2 | 7.459 | 3.23 | -193 |
| TmHoTl2 | 7.456 | 3.23 | -189 |
| LuHoTl2 | 7.422 | 3.21 | -183 |

## RRh3 (P6_3/mmc), R = La, Nd, Sm and Gd (±0.05 eV/atom)

compound  a (Å)  c (Å)   R–Rh distance (Å)  energy of formation (eV/atom)
LaRh3     5.304  17.562  3.05               -0.470
NdRh3     5.253  17.427  3.02               -0.507
SmRh3     5.233  17.370  3.00               -0.511
GdRh3     5.221  17.333  3.00               -0.512

## XRhAl (Pnma), X = Pr, Nd, Gd, Ho, Tm and Yb

compound  a (Å)  b (Å)  c (Å)  volume per formula unit (Å³)  X–Rh distance (Å)  formation energy from the elements (eV/atom)
PrRhAl    7.011  4.253  8.026  59.8                          2.88               -0.842
NdRhAl    6.985  4.237  8.003  59.2                          2.87               -0.848
GdRhAl    6.879  4.211  7.925  57.4                          2.86               -0.878
HoRhAl    6.770  4.181  7.858  55.6                          2.84               -0.932
TmRhAl    6.723  4.164  7.836  54.8                          2.83               -0.939
YbRhAl    6.818  4.104  7.876  55.1                          2.88               -0.752